Crystal structures (calculated, ±5 kJ/mol per atom)

K2Mo3TeO15
Space group P2_1/c (No. 14), 84 atoms in the conventional cell
Cell: a = 10.167 Å, b = 9.553 Å, c = 15.585 Å, β = 110.86 °
K ×4 at 0.8978 0.3443 0.0833; neighbours 6 O at 2.64–2.95 Å
K ×4 at 0.2549 0.1127 0.2466; neighbours 9 O at 2.77–3.17 Å
Te ×4 at 0.5659 0.3689 0.4300; neighbours 4 O at 1.78–1.87 Å
Mo ×4 at 0.7559 0.7283 0.0058; neighbours 5 O at 1.71–2.67 Å
Mo ×4 at 0.8015 0.9772 0.1668; neighbours 6 O at 1.70–2.34 Å
Mo ×4 at 0.5695 0.2134 0.1676; neighbours 6 O at 1.70–2.36 Å
O ×4 at 0.4035 0.0294 0.1238; neighbours 1 Te at 1.83 Å, 1 Mo at 2.36 Å, 1 K at 2.94 Å
O ×4 at 0.9061 0.2567 0.3622; neighbours 1 O at 1.21 Å
O ×4 at 0.6867 0.0598 0.2248; neighbours 2 Mo at 1.89 Å
O ×4 at 0.1887 0.1029 0.4101; neighbours 1 Mo at 1.72 Å, 2 K at 2.64–2.86 Å
O ×4 at 0.6208 0.8194 0.1138; neighbours 1 Te at 1.84 Å, 2 Mo at 2.29–2.67 Å, 1 K at 2.88 Å
O ×4 at 0.5680 0.7970 0.4410; neighbours 2 Mo at 1.83–1.94 Å
O ×4 at 0.9218 0.1068 0.1767; neighbours 1 Mo at 1.71 Å, 2 K at 2.66–3.17 Å
O ×4 at 0.4935 0.2556 0.2455; neighbours 1 Mo at 1.70 Å, 1 K at 2.79 Å
O ×4 at 0.1095 0.3554 0.2540; neighbours 1 Mo at 1.70 Å, 2 K at 2.77 Å
O ×4 at 0.6958 0.3379 0.1803; neighbours 1 Mo at 1.71 Å, 2 K at 2.83–2.95 Å
O ×4 at 0.1577 0.3003 0.0691; neighbours 1 Mo at 1.71 Å, 2 K at 2.76–3.15 Å
O ×4 at 0.6802 0.2267 0.4320; neighbours 1 Te at 1.78 Å, 1 K at 2.68 Å
O ×4 at 0.8810 0.3773 0.3731; neighbours 1 O at 1.21 Å, 1 K at 2.93 Å
O ×4 at 0.6144 0.0916 0.0549; neighbours 1 Te at 1.87 Å, 2 Mo at 2.28–2.34 Å
O ×4 at 0.8191 0.9008 0.0546; neighbours 2 Mo at 1.83–1.96 Å
Volume 353.6 Å³ per formula unit, formation energy -3358 kJ/mol

NaPd2Sb
Space group Cm (No. 8), 8 atoms in the conventional cell
Cell: a = 9.654 Å, b = 3.255 Å, c = 4.581 Å, β = 106.21 °
Na ×2 at 0.7550 0.5000 0.7968; neighbours 7 Pd at 2.72–2.85 Å, 4 Sb at 3.12–3.14 Å, 2 Na at 3.25 Å
Sb ×2 at 0.4851 0.0000 0.4364; neighbours 7 Pd at 2.69–2.88 Å, 4 Na at 3.12–3.14 Å, 2 Sb at 3.25 Å
Pd ×2 at 0.5067 0.5000 0.9655; neighbours 3 Na at 2.72–2.85 Å, 4 Sb at 2.76–2.88 Å, 6 Pd at 2.94–3.33 Å
Pd ×2 at 0.7534 0.0000 0.3013; neighbours 3 Sb at 2.69–2.83 Å, 4 Na at 2.79–2.83 Å, 6 Pd at 2.94–3.33 Å
Volume 69.1 Å³ per formula unit, formation energy -148 kJ/mol